Crystal structures (computed, from a machine-learned potential, ±5 kJ/mol per atom)

### Tl2Te2O5
Space group P2_1/c (No. 14), 36 atoms in the conventional cell
Cell: a = 7.123 Å, b = 11.981 Å, c = 8.447 Å, β = 115.20 °
Tl ×4 at 0.7786 0.5553 0.0144; neighbours 5 O at 2.64–3.03 Å
Tl ×4 at 0.4923 0.7149 0.2202; neighbours 4 O at 2.53–2.80 Å
Te ×4 at 0.0689 0.7063 0.7951; neighbours 4 O at 1.87–2.28 Å
Te ×4 at 0.7876 0.4732 0.5110; neighbours 4 O at 1.91–2.14 Å
O ×4 at 0.1272 0.6538 0.0200; neighbours 1 Te at 1.87 Å, 3 Tl at 2.53–2.73 Å
O ×4 at 0.2795 0.6287 0.7647; neighbours 1 Te at 1.87 Å, 2 Tl at 2.54–3.03 Å
O ×4 at 0.0494 0.4041 0.5666; neighbours 2 Te at 1.91–2.14 Å
O ×4 at 0.7165 0.3293 0.5963; neighbours 2 Te at 2.01–2.04 Å, 2 Tl at 2.62–2.80 Å
O ×4 at 0.8822 0.9551 0.2331; neighbours 2 Te at 1.91–2.28 Å, 2 Tl at 2.73–2.77 Å
Volume 163.0 Å³ per formula unit, formation energy -897 kJ/mol

### SiO2
Space group Pbcn (No. 60), 108 atoms in the conventional cell
Cell: a = 14.629 Å, b = 8.595 Å, c = 19.002 Å
Si ×8 at 0.6306 0.7005 0.6481; neighbours 4 O at 1.60–1.62 Å
Si ×8 at 0.4915 0.9177 0.6010; neighbours 4 O at 1.60–1.63 Å
Si ×8 at 0.2180 0.0922 0.4110; neighbours 4 O at 1.60 Å
Si ×8 at 0.3700 0.8800 0.4754; neighbours 4 O at 1.60 Å
Si ×4 at 0.0000 0.6723 0.2500; neighbours 4 O at 1.62 Å
O ×8 at 0.5575 0.7669 0.5912; neighbours 2 Si at 1.62 Å
O ×8 at 0.3992 0.8959 0.5568; neighbours 2 Si at 1.60 Å
O ×8 at 0.2835 0.9905 0.4610; neighbours 2 Si at 1.61 Å
O ×8 at 0.2772 0.1970 0.3573; neighbours 2 Si at 1.61 Å
O ×8 at 0.5850 0.7207 0.7249; neighbours 2 Si at 1.61 Å
O ×8 at 0.4693 0.9341 0.6840; neighbours 2 Si at 1.62 Å
O ×8 at 0.4548 0.9296 0.4258; neighbours 2 Si at 1.61 Å
O ×8 at 0.6529 0.5211 0.6339; neighbours 2 Si at 1.60 Å
O ×8 at 0.1559 0.2023 0.4595; neighbours 2 Si at 1.60 Å
Volume 66.4 Å³ per formula unit, formation energy -905 kJ/mol

### Mg6VSn
Space group Amm2 (No. 38), 16 atoms in the conventional cell
Cell: a = 5.062 Å, b = 6.068 Å, c = 10.939 Å
Mg ×4 at 0.0000 0.2483 0.4180; neighbours 8 Mg at 3.01–3.11 Å, 2 V at 3.12–3.14 Å, 2 Sn at 3.12 Å
Mg ×4 at 0.5000 0.7591 0.0827; neighbours 8 Mg at 2.92–3.21 Å, 2 V at 3.07 Å, 2 Sn at 3.13 Å
Mg ×2 at 0.5000 0.0000 0.3271; neighbours 10 Mg at 3.04–3.21 Å, 2 V at 3.07 Å
Mg ×2 at 0.5000 0.5000 0.3342; neighbours 10 Mg at 3.04–3.17 Å, 2 Sn at 3.11 Å
V ×2 at 0.0000 0.0000 0.1686; neighbours 2 Sn at 3.03 Å, 10 Mg at 3.07–3.14 Å
Sn ×2 at 0.0000 0.5000 0.1689; neighbours 2 V at 3.03 Å, 10 Mg at 3.11–3.13 Å
Volume 168.0 Å³ per formula unit, formation energy 57 kJ/mol